Zr2TcNi polymorphs (calculated, ±3 kJ/mol)

A) P4/mmm, 67.6 Å³ per formula unit, relative energy 0.0 kJ/mol
   Zr: 4 Ni at 2.80 Å, 4 Tc at 2.80 Å, 6 Zr at 3.21–3.28 Å
   Tc: 8 Zr at 2.80 Å, 4 Ni at 3.21 Å, 2 Tc at 3.28 Å
   Ni: 8 Zr at 2.80 Å, 4 Tc at 3.21 Å
B) Fm-3m, 67.7 Å³ per formula unit, relative energy 0.2 kJ/mol
   Zr: 4 Tc at 2.80 Å, 4 Ni at 2.80 Å, 6 Zr at 3.23 Å
   Tc: 8 Zr at 2.80 Å, 6 Ni at 3.23 Å
   Ni: 8 Zr at 2.80 Å, 6 Tc at 3.23 Å

---

Zr3Al3C5 polymorphs (±7 kJ/mol)

1) P6_3/mmc, 132.7 Å³ per formula unit, energy above the lowest 0.0 kJ/mol
   Zr: 6 C at 2.30–2.48 Å, 3 Al at 2.96 Å, 9 Zr at 3.26–3.33 Å
   Zr: 6 C at 2.37 Å, 12 Zr at 3.26–3.33 Å
   Al: 3 C at 1.93 Å, 6 Al at 2.78 Å
   Al: 4 C at 2.01–2.05 Å, 3 Al at 2.78 Å, 3 Zr at 2.96 Å
   C: 6 Zr at 2.30–2.37 Å
   C: 3 Al at 2.05 Å, 3 Zr at 2.48 Å
   C: 5 Al at 1.93–2.01 Å
2) P6_3/mmc, 137.9 Å³ per formula unit, energy above the lowest 261.8 kJ/mol
   Zr: 6 C at 2.36 Å, 12 Zr at 3.25–3.30 Å
   Zr: 6 C at 2.27–2.56 Å, 1 Al at 2.59 Å, 9 Zr at 3.25–3.30 Å
   Al: 4 C at 2.10 Å, 1 Zr at 2.59 Å, 3 Al at 2.84 Å
   Al: 3 C at 1.90 Å, 6 Al at 2.84 Å
   C: 3 Al at 2.10 Å, 3 Zr at 2.56 Å
   C: 6 Zr at 2.27–2.36 Å
   C: 5 Al at 1.90–2.10 Å